# Crystal structures (computed, from a machine-learned potential, ±0.07 eV/atom)

### In5Si2N6
Space group C2/c (No. 15), 52 atoms in the conventional cell
Cell: a = 9.102 Å, b = 7.258 Å, c = 11.538 Å, β = 97.06 °
In ×4 at 0.5000 0.9515 0.7500; neighbours 4 N at 2.18–2.66 Å
In ×8 at 0.5889 0.2562 0.0170; neighbours 3 N at 2.31–2.91 Å
In ×8 at 0.1544 0.9357 0.7081; neighbours 5 N at 2.22–2.29 Å
Si ×8 at 0.7778 0.1369 0.5817; neighbours 4 N at 1.75–1.79 Å, 1 Si at 2.50 Å
N ×8 at 0.6731 0.1319 0.6991; neighbours 1 Si at 1.75 Å, 3 In at 2.18–2.29 Å
N ×8 at 0.3024 0.8806 0.5657; neighbours 2 Si at 1.77–1.79 Å, 3 In at 2.28–2.91 Å
N ×8 at 0.9293 0.9912 0.6186; neighbours 1 Si at 1.75 Å, 4 In at 2.22–2.70 Å
Volume 189.1 Å³ per formula unit, formation energy −0.026 eV/atom

---

### ZnLaSbO
Space group P4/nmm (No. 129), 8 atoms in the conventional cell, origin choice 2
Cell: a = 4.210 Å, c = 9.474 Å
La ×2 at 0.7500 0.7500 0.8782; neighbours 4 O at 2.40 Å, 5 Sb at 3.52–4.19 Å
Zn ×2 at 0.7500 0.2500 0.5000; neighbours 4 Sb at 2.71 Å, 4 Zn at 2.98 Å
Sb ×2 at 0.2500 0.2500 0.6795; neighbours 4 Zn at 2.71 Å, 5 La at 3.52–4.19 Å
O ×2 at 0.2500 0.7500 0.0000; neighbours 4 La at 2.40 Å
Volume 83.9 Å³ per formula unit, formation energy −1.959 eV/atom
Same arrangement of atoms: ZnPrSbO

---

### ThMn2Ge2
Space group I4/mmm (No. 139), 10 atoms in the conventional cell
Cell: a = 4.071 Å, c = 10.852 Å
Th ×2 at 0.5000 0.5000 0.5000; neighbours 8 Ge at 3.15 Å, 8 Mn at 3.39 Å, 4 Th at 4.07 Å
Mn ×4 at 0.5000 0.0000 0.7500; neighbours 4 Ge at 2.49 Å, 4 Mn at 2.88 Å, 4 Th at 3.39 Å
Ge ×4 at 0.0000 0.0000 0.6184; neighbours 4 Mn at 2.49 Å, 1 Ge at 2.57 Å, 4 Th at 3.15 Å
Volume 89.9 Å³ per formula unit, formation energy −0.594 eV/atom
Same arrangement of atoms: YbRh2Ge2, YFe2Ge2, PrAl2Ga2